Relaxed crystal structures (computed, machine-learned potential, ±3 kJ/mol per atom)

### MoWTeSeS2
Space group P3m1 (No. 156), 12 atoms in the conventional cell
Cell: a = 3.269 Å, c = 33.911 Å
Te ×1 at 0.3333 0.6667 0.7129; neighbours 3 W at 2.68 Å, 6 Te at 3.27 Å
Te ×1 at 0.3333 0.6667 0.6006; neighbours 3 W at 2.68 Å, 6 Te at 3.27 Å
Mo ×1 at 0.3333 0.6667 0.4620; neighbours 6 S at 2.43 Å
Mo ×1 at 0.6667 0.3333 0.2843; neighbours 6 S at 2.43 Å
W ×1 at 0.3333 0.6667 0.0998; neighbours 6 Se at 2.52 Å
W ×1 at 0.6667 0.3333 0.6568; neighbours 6 Te at 2.68 Å, 6 W at 3.27 Å
Se ×1 at 0.6667 0.3333 0.0505; neighbours 3 W at 2.52 Å
Se ×1 at 0.6667 0.3333 0.1492; neighbours 3 W at 2.52 Å
S ×1 at 0.3333 0.6667 0.3293; neighbours 3 Mo at 2.43 Å
S ×1 at 0.6667 0.3333 0.4170; neighbours 3 Mo at 2.43 Å
S ×1 at 0.6667 0.3333 0.5070; neighbours 3 Mo at 2.43 Å
S ×1 at 0.3333 0.6667 0.2393; neighbours 3 Mo at 2.43 Å
Volume 156.9 Å³ per formula unit, formation energy -344 kJ/mol

---

### MoWTe2SeS
Space group P3m1 (No. 156), 12 atoms in the conventional cell
Cell: a = 3.354 Å, c = 36.118 Å
Te ×1 at 0.6667 0.3333 0.7126; neighbours 3 Mo at 2.69 Å
Te ×1 at 0.0000 0.0000 0.4110; neighbours 3 W at 2.69 Å
Te ×1 at 0.0000 0.0000 0.5147; neighbours 3 W at 2.69 Å
Te ×1 at 0.6667 0.3333 0.6094; neighbours 3 Mo at 2.69 Å
Mo ×1 at 0.6667 0.3333 0.1041; neighbours 6 S at 2.45 Å
Mo ×1 at 0.0000 0.0000 0.6611; neighbours 6 Te at 2.69 Å, 6 Mo at 3.35 Å
W ×1 at 0.6667 0.3333 0.4628; neighbours 6 Te at 2.69 Å, 6 W at 3.35 Å
W ×1 at 0.0000 0.0000 0.2749; neighbours 6 Se at 2.54 Å
Se ×1 at 0.6667 0.3333 0.3204; neighbours 3 W at 2.54 Å
Se ×1 at 0.6667 0.3333 0.2294; neighbours 3 W at 2.54 Å
S ×1 at 0.0000 0.0000 0.0625; neighbours 3 Mo at 2.45 Å
S ×1 at 0.0000 0.0000 0.1457; neighbours 3 Mo at 2.45 Å
Volume 176.0 Å³ per formula unit, formation energy -252 kJ/mol

---

### MoWTeSeS2
Space group P3m1 (No. 156), 12 atoms in the conventional cell
Cell: a = 3.267 Å, c = 34.009 Å
Te ×1 at 0.6667 0.3333 0.7129; neighbours 3 W at 2.68 Å, 6 Te at 3.27 Å
Te ×1 at 0.6667 0.3333 0.6008; neighbours 3 W at 2.68 Å, 6 Te at 3.27 Å
Mo ×1 at 0.6667 0.3333 0.0998; neighbours 6 Se at 2.52 Å
Mo ×1 at 0.6667 0.3333 0.4622; neighbours 6 S at 2.43 Å
W ×1 at 0.0000 0.0000 0.2841; neighbours 6 S at 2.43 Å
W ×1 at 0.0000 0.0000 0.6569; neighbours 6 Te at 2.68 Å, 6 W at 3.27 Å
Se ×1 at 0.0000 0.0000 0.0508; neighbours 3 Mo at 2.52 Å
Se ×1 at 0.0000 0.0000 0.1488; neighbours 3 Mo at 2.52 Å
S ×1 at 0.6667 0.3333 0.3291; neighbours 3 W at 2.43 Å
S ×1 at 0.0000 0.0000 0.4173; neighbours 3 Mo at 2.43 Å
S ×1 at 0.0000 0.0000 0.5071; neighbours 3 Mo at 2.43 Å
S ×1 at 0.6667 0.3333 0.2391; neighbours 3 W at 2.43 Å
Volume 157.2 Å³ per formula unit, formation energy -353 kJ/mol

---

### MoWTeSeS2
Space group P3m1 (No. 156), 12 atoms in the conventional cell
Cell: a = 3.263 Å, c = 34.454 Å
Te ×1 at 0.6667 0.3333 0.0364; neighbours 3 Mo at 2.67 Å, 6 Te at 3.26 Å
Te ×1 at 0.6667 0.3333 0.1466; neighbours 3 Mo at 2.68 Å, 6 Te at 3.26 Å
Mo ×1 at 0.3333 0.6667 0.0914; neighbours 6 Te at 2.67 Å, 6 Mo at 3.26 Å
Mo ×1 at 0.3333 0.6667 0.4723; neighbours 6 S at 2.43 Å
W ×1 at 0.6667 0.3333 0.2908; neighbours 6 Se at 2.52 Å
W ×1 at 0.6667 0.3333 0.6484; neighbours 6 S at 2.43 Å
Se ×1 at 0.3333 0.6667 0.3394; neighbours 3 W at 2.52 Å
Se ×1 at 0.3333 0.6667 0.2421; neighbours 3 W at 2.52 Å
S ×1 at 0.3333 0.6667 0.6928; neighbours 3 W at 2.43 Å
S ×1 at 0.6667 0.3333 0.4280; neighbours 3 Mo at 2.43 Å
S ×1 at 0.6667 0.3333 0.5167; neighbours 3 Mo at 2.43 Å
S ×1 at 0.3333 0.6667 0.6039; neighbours 3 W at 2.43 Å
Volume 158.9 Å³ per formula unit, formation energy -365 kJ/mol

* * *

### Mo3WTe2Se4S2
Space group P3m1 (No. 156), 12 atoms in the conventional cell
Cell: a = 3.299 Å, c = 35.742 Å
Te ×1 at 0.0000 0.0000 0.4137; neighbours 3 W at 2.69 Å, 6 Te at 3.30 Å
Te ×1 at 0.0000 0.0000 0.5198; neighbours 3 W at 2.69 Å, 6 Te at 3.30 Å
Mo ×1 at 0.6667 0.3333 0.1024; neighbours 6 S at 2.43 Å
Mo ×1 at 0.0000 0.0000 0.2763; neighbours 6 Se at 2.53 Å
Mo ×1 at 0.0000 0.0000 0.6575; neighbours 6 Se at 2.52 Å
W ×1 at 0.6667 0.3333 0.4668; neighbours 6 Te at 2.69 Å, 6 W at 3.30 Å
Se ×1 at 0.6667 0.3333 0.3227; neighbours 3 Mo at 2.53 Å
Se ×1 at 0.6667 0.3333 0.7038; neighbours 3 Mo at 2.52 Å
Se ×1 at 0.6667 0.3333 0.2300; neighbours 3 Mo at 2.53 Å
Se ×1 at 0.6667 0.3333 0.6110; neighbours 3 Mo at 2.53 Å
S ×1 at 0.0000 0.0000 0.0599; neighbours 3 Mo at 2.43 Å
S ×1 at 0.0000 0.0000 0.1448; neighbours 3 Mo at 2.44 Å
Volume 336.9 Å³ per formula unit, formation energy -685 kJ/mol

### MoW3Te2Se4S2
Space group P3m1 (No. 156), 12 atoms in the conventional cell
Cell: a = 3.299 Å, c = 35.761 Å
Te ×1 at 0.3333 0.6667 0.3345; neighbours 3 W at 2.69 Å, 6 Te at 3.30 Å
Te ×1 at 0.3333 0.6667 0.2285; neighbours 3 W at 2.69 Å, 6 Te at 3.30 Å
Mo ×1 at 0.3333 0.6667 0.4722; neighbours 6 Se at 2.53 Å
W ×1 at 0.3333 0.6667 0.0964; neighbours 6 S at 2.44 Å
W ×1 at 0.6667 0.3333 0.2815; neighbours 6 Te at 2.69 Å, 6 W at 3.30 Å
W ×1 at 0.6667 0.3333 0.6529; neighbours 6 Se at 2.53 Å
Se ×1 at 0.3333 0.6667 0.6993; neighbours 3 W at 2.53 Å
Se ×1 at 0.6667 0.3333 0.4258; neighbours 3 Mo at 2.53 Å
Se ×1 at 0.6667 0.3333 0.5185; neighbours 3 Mo at 2.53 Å
Se ×1 at 0.3333 0.6667 0.6063; neighbours 3 W at 2.53 Å
S ×1 at 0.6667 0.3333 0.0539; neighbours 3 W at 2.44 Å
S ×1 at 0.6667 0.3333 0.1390; neighbours 3 W at 2.44 Å
Volume 337.1 Å³ per formula unit, formation energy -630 kJ/mol

### MoW3Te2Se2S4
Space group P3m1 (No. 156), 12 atoms in the conventional cell
Cell: a = 3.268 Å, c = 35.129 Å
Te ×1 at 0.0000 0.0000 0.3386; neighbours 3 W at 2.68 Å, 6 Te at 3.27 Å
Te ×1 at 0.0000 0.0000 0.2300; neighbours 3 W at 2.68 Å, 6 Te at 3.27 Å
Mo ×1 at 0.0000 0.0000 0.4728; neighbours 6 S at 2.43 Å
W ×1 at 0.0000 0.0000 0.0946; neighbours 6 S at 2.43 Å
W ×1 at 0.3333 0.6667 0.2843; neighbours 6 Te at 2.68 Å, 6 W at 3.27 Å
W ×1 at 0.3333 0.6667 0.6512; neighbours 6 Se at 2.52 Å
Se ×1 at 0.0000 0.0000 0.6989; neighbours 3 W at 2.52 Å
Se ×1 at 0.0000 0.0000 0.6035; neighbours 3 W at 2.52 Å
S ×1 at 0.3333 0.6667 0.0511; neighbours 3 W at 2.43 Å
S ×1 at 0.3333 0.6667 0.4293; neighbours 3 Mo at 2.43 Å
S ×1 at 0.3333 0.6667 0.1382; neighbours 3 W at 2.43 Å
S ×1 at 0.3333 0.6667 0.5162; neighbours 3 Mo at 2.43 Å
Volume 324.9 Å³ per formula unit, formation energy -672 kJ/mol

### Mo3WTe2Se2S4
Space group P3m1 (No. 156), 12 atoms in the conventional cell
Cell: a = 3.268 Å, c = 34.392 Å
Te ×1 at 0.6667 0.3333 0.7117; neighbours 3 W at 2.68 Å, 6 Te at 3.27 Å
Te ×1 at 0.6667 0.3333 0.6009; neighbours 3 W at 2.68 Å, 6 Te at 3.27 Å
Mo ×1 at 0.6667 0.3333 0.1004; neighbours 6 S at 2.43 Å
Mo ×1 at 0.6667 0.3333 0.4639; neighbours 6 S at 2.43 Å
Mo ×1 at 0.0000 0.0000 0.2822; neighbours 6 Se at 2.52 Å
W ×1 at 0.0000 0.0000 0.6564; neighbours 6 Te at 2.68 Å, 6 W at 3.27 Å
Se ×1 at 0.6667 0.3333 0.3307; neighbours 3 Mo at 2.52 Å
Se ×1 at 0.6667 0.3333 0.2337; neighbours 3 Mo at 2.52 Å
S ×1 at 0.0000 0.0000 0.0561; neighbours 3 Mo at 2.43 Å
S ×1 at 0.0000 0.0000 0.4196; neighbours 3 Mo at 2.43 Å
S ×1 at 0.0000 0.0000 0.1448; neighbours 3 Mo at 2.43 Å
S ×1 at 0.0000 0.0000 0.5083; neighbours 3 Mo at 2.43 Å
Volume 318.1 Å³ per formula unit, formation energy -725 kJ/mol

### Mo3WTe2Se2S4
Space group P3m1 (No. 156), 12 atoms in the conventional cell
Cell: a = 3.265 Å, c = 34.359 Å
Te ×1 at 0.6667 0.3333 0.0394; neighbours 3 Mo at 2.67 Å, 6 Te at 3.26 Å
Te ×1 at 0.6667 0.3333 0.1499; neighbours 3 Mo at 2.68 Å, 6 Te at 3.26 Å
Mo ×1 at 0.3333 0.6667 0.0946; neighbours 6 Te at 2.67 Å, 6 Mo at 3.26 Å
Mo ×1 at 0.3333 0.6667 0.4690; neighbours 6 Se at 2.52 Å
Mo ×1 at 0.6667 0.3333 0.2872; neighbours 6 S at 2.43 Å
W ×1 at 0.6667 0.3333 0.6521; neighbours 6 S at 2.43 Å
Se ×1 at 0.6667 0.3333 0.4204; neighbours 3 Mo at 2.52 Å
Se ×1 at 0.6667 0.3333 0.5175; neighbours 3 Mo at 2.52 Å
S ×1 at 0.3333 0.6667 0.3317; neighbours 3 Mo at 2.43 Å
S ×1 at 0.3333 0.6667 0.6967; neighbours 3 W at 2.43 Å
S ×1 at 0.3333 0.6667 0.2428; neighbours 3 Mo at 2.43 Å
S ×1 at 0.3333 0.6667 0.6075; neighbours 3 W at 2.43 Å
Volume 317.2 Å³ per formula unit, formation energy -768 kJ/mol

### MoW3Te2Se4S2
Space group P3m1 (No. 156), 12 atoms in the conventional cell
Cell: a = 3.300 Å, c = 34.695 Å
Te ×1 at 0.6667 0.3333 0.7101; neighbours 3 W at 2.68 Å, 6 Te at 3.30 Å
Te ×1 at 0.6667 0.3333 0.6011; neighbours 3 W at 2.69 Å, 6 Te at 3.30 Å
Mo ×1 at 0.6667 0.3333 0.0984; neighbours 6 Se at 2.52 Å
W ×1 at 0.6667 0.3333 0.4646; neighbours 6 S at 2.44 Å
W ×1 at 0.0000 0.0000 0.2842; neighbours 6 Se at 2.53 Å
W ×1 at 0.0000 0.0000 0.6557; neighbours 6 Te at 2.68 Å, 6 W at 3.30 Å
Se ×1 at 0.6667 0.3333 0.3321; neighbours 3 W at 2.53 Å
Se ×1 at 0.0000 0.0000 0.0507; neighbours 3 Mo at 2.52 Å
Se ×1 at 0.0000 0.0000 0.1462; neighbours 3 Mo at 2.53 Å
Se ×1 at 0.6667 0.3333 0.2363; neighbours 3 W at 2.53 Å
S ×1 at 0.0000 0.0000 0.4208; neighbours 3 W at 2.44 Å
S ×1 at 0.0000 0.0000 0.5085; neighbours 3 W at 2.44 Å
Volume 327.1 Å³ per formula unit, formation energy -626 kJ/mol

### MoWTe2SeS
Space group P3m1 (No. 156), 12 atoms in the conventional cell
Cell: a = 3.360 Å, c = 34.862 Å
Te ×1 at 0.6667 0.3333 0.7099; neighbours 3 W at 2.69 Å
Te ×1 at 0.0000 0.0000 0.0448; neighbours 3 W at 2.69 Å
Te ×1 at 0.0000 0.0000 0.1519; neighbours 3 W at 2.69 Å
Te ×1 at 0.6667 0.3333 0.6028; neighbours 3 W at 2.69 Å
Mo ×1 at 0.6667 0.3333 0.4625; neighbours 6 Se at 2.54 Å
Mo ×1 at 0.0000 0.0000 0.2857; neighbours 6 S at 2.45 Å
W ×1 at 0.6667 0.3333 0.0983; neighbours 6 Te at 2.69 Å, 6 W at 3.36 Å
W ×1 at 0.0000 0.0000 0.6564; neighbours 6 Te at 2.69 Å, 6 W at 3.36 Å
Se ×1 at 0.0000 0.0000 0.4155; neighbours 3 Mo at 2.54 Å
Se ×1 at 0.0000 0.0000 0.5095; neighbours 3 Mo at 2.54 Å
S ×1 at 0.6667 0.3333 0.3287; neighbours 3 Mo at 2.45 Å
S ×1 at 0.6667 0.3333 0.2427; neighbours 3 Mo at 2.45 Å
Volume 170.4 Å³ per formula unit, formation energy -241 kJ/mol

### MoWTeSeS2
Space group P3m1 (No. 156), 12 atoms in the conventional cell
Cell: a = 3.267 Å, c = 35.122 Å
Te ×1 at 0.3333 0.6667 0.3415; neighbours 3 W at 2.68 Å, 6 Te at 3.27 Å
Te ×1 at 0.3333 0.6667 0.2328; neighbours 3 W at 2.68 Å, 6 Te at 3.27 Å
Mo ×1 at 0.3333 0.6667 0.0924; neighbours 6 Se at 2.52 Å
Mo ×1 at 0.3333 0.6667 0.4753; neighbours 6 S at 2.43 Å
W ×1 at 0.6667 0.3333 0.2872; neighbours 6 Te at 2.68 Å, 6 W at 3.27 Å
W ×1 at 0.6667 0.3333 0.6480; neighbours 6 S at 2.43 Å
Se ×1 at 0.6667 0.3333 0.0449; neighbours 3 Mo at 2.52 Å
Se ×1 at 0.6667 0.3333 0.1400; neighbours 3 Mo at 2.52 Å
S ×1 at 0.3333 0.6667 0.6915; neighbours 3 W at 2.43 Å
S ×1 at 0.6667 0.3333 0.4319; neighbours 3 Mo at 2.43 Å
S ×1 at 0.6667 0.3333 0.5188; neighbours 3 Mo at 2.43 Å
S ×1 at 0.3333 0.6667 0.6043; neighbours 3 W at 2.43 Å
Volume 162.3 Å³ per formula unit, formation energy -355 kJ/mol